# Relaxed crystal structures (calculated, ±3 kJ/mol per atom)

Li3Co2CuO6
Space group C2/m (No. 12), 24 atoms in the conventional cell
Cell: a = 12.404 Å, b = 2.823 Å, c = 5.704 Å, β = 103.86 °
Li ×4 at 0.3334 0.5000 0.6670; neighbours 6 O at 2.04–2.11 Å
Li ×2 at 0.0000 0.5000 0.0000; neighbours 6 O at 2.05–2.10 Å
Co ×4 at 0.3328 0.5000 0.1648; neighbours 6 O at 1.91 Å
Cu ×2 at 0.0000 0.5000 0.5000; neighbours 6 O at 1.97 Å
O ×4 at 0.3356 0.0000 0.3933; neighbours 2 Co at 1.92 Å, 1 Cu at 1.98 Å, 3 Li at 2.04–2.11 Å
O ×4 at 0.0083 0.0000 0.7453; neighbours 1 Co at 1.91 Å, 2 Cu at 1.97 Å, 3 Li at 2.05–2.11 Å
O ×4 at 0.1744 0.5000 0.0657; neighbours 3 Co at 1.91 Å, 3 Li at 2.10 Å
Volume 96.9 Å³ per formula unit, formation energy -1823 kJ/mol

---

Li2CoCuO4
Space group Cm (No. 8), 32 atoms in the conventional cell
Cell: a = 9.137 Å, b = 3.979 Å, c = 8.054 Å, β = 116.14 °
Li ×2 at 0.7473 0.5000 0.8753; neighbours 6 O at 2.00–2.21 Å
Li ×2 at 0.2488 0.0000 0.3727; neighbours 6 O at 2.00–2.18 Å
Li ×2 at 0.5017 0.0000 0.7527; neighbours 6 O at 2.00–2.25 Å
Li ×2 at 0.5003 0.0000 0.2484; neighbours 6 O at 1.99–2.25 Å
Co ×2 at 0.5004 0.5000 0.5001; neighbours 6 O at 1.85–2.10 Å
Co ×2 at 0.9984 0.0000 0.9993; neighbours 6 O at 1.88–1.99 Å
Cu ×2 at 0.7509 0.0000 0.6267; neighbours 6 O at 1.92–2.04 Å
Cu ×2 at 0.2507 0.5000 0.1241; neighbours 6 O at 1.92–2.03 Å
O ×2 at 0.4854 0.5000 0.2325; neighbours 1 Cu at 1.93 Å, 2 Co at 1.93–2.10 Å, 3 Li at 1.99–2.16 Å
O ×2 at 0.4851 0.5000 0.7529; neighbours 1 Cu at 1.92 Å, 2 Co at 1.93–2.10 Å, 3 Li at 2.00–2.15 Å
O ×2 at 0.0162 0.5000 0.0087; neighbours 1 Cu at 1.92 Å, 2 Co at 1.99 Å, 3 Li at 2.00–2.21 Å
O ×2 at 0.5150 0.0000 0.5069; neighbours 1 Cu at 1.94 Å, 2 Co at 1.99 Å, 3 Li at 2.03–2.18 Å
O ×2 at 0.7691 0.0000 0.8852; neighbours 1 Co at 1.88 Å, 3 Li at 2.00–2.19 Å, 2 Cu at 2.00 Å
O ×2 at 0.2743 0.5000 0.3865; neighbours 1 Co at 1.85 Å, 3 Li at 2.00–2.25 Å, 2 Cu at 2.03 Å
O ×2 at 0.7279 0.5000 0.6141; neighbours 1 Co at 1.87 Å, 2 Cu at 2.00 Å, 3 Li at 2.03–2.25 Å
O ×2 at 0.2283 0.0000 0.1139; neighbours 1 Co at 1.89 Å, 2 Cu at 2.00 Å, 3 Li at 2.00–2.23 Å
Volume 65.7 Å³ per formula unit, formation energy -1079 kJ/mol